# Crystal structures (calculated, ±0.03 eV per atom)

### Li7CoMn4O12
Space group P1 (No. 1), 24 atoms in the conventional cell
Cell: a = 5.776 Å, b = 5.816 Å, c = 6.407 Å, α = 76.90 °, β = 75.84 °, γ = 88.50 °
Li ×1 at 0.8321 0.8410 0.6515; neighbours 6 O at 1.99–2.22 Å
Li ×1 at 0.1651 0.6664 0.3361; neighbours 6 O at 2.02–2.14 Å
Li ×1 at 0.5013 0.4884 0.0128; neighbours 6 O at 1.97–2.23 Å
Li ×1 at 0.8348 0.3303 0.6596; neighbours 6 O at 2.01–2.24 Å
Li ×1 at 0.1733 0.1755 0.3346; neighbours 6 O at 2.00–2.32 Å
Li ×1 at 0.4994 0.0051 0.0045; neighbours 6 O at 1.99–2.24 Å
Li ×1 at 0.6666 0.1655 0.3356; neighbours 6 O at 2.03–2.10 Å
Mn ×1 at 0.9971 0.0028 0.0004; neighbours 6 O at 1.88–2.15 Å
Mn ×1 at 0.6614 0.6625 0.3319; neighbours 6 O at 1.87–1.95 Å
Mn ×1 at 0.3390 0.8375 0.6635; neighbours 6 O at 1.86–1.98 Å
Mn ×1 at 0.9976 0.4951 0.0029; neighbours 6 O at 1.88–1.98 Å
Co ×1 at 0.3429 0.3300 0.6625; neighbours 6 O at 1.97–2.13 Å
O ×1 at 0.0910 0.0623 0.6775; neighbours 2 Mn at 1.91–1.96 Å, 3 Li at 2.06–2.12 Å, 1 Co at 2.13 Å
O ×1 at 0.4208 0.8987 0.3515; neighbours 2 Mn at 1.89–1.93 Å, 4 Li at 2.06–2.13 Å
O ×1 at 0.7493 0.7245 0.0181; neighbours 3 Mn at 1.90–2.15 Å, 3 Li at 2.02–2.22 Å
O ×1 at 0.0951 0.5944 0.6884; neighbours 2 Mn at 1.91–1.98 Å, 1 Co at 2.08 Å, 3 Li at 2.08–2.24 Å
O ×1 at 0.4337 0.4373 0.3373; neighbours 1 Mn at 1.87 Å, 4 Li at 1.97–2.17 Å, 1 Co at 1.97 Å
O ×1 at 0.7836 0.2617 0.9898; neighbours 2 Mn at 1.89–1.92 Å, 4 Li at 2.01–2.22 Å
O ×1 at 0.5820 0.6065 0.6461; neighbours 2 Mn at 1.90 Å, 3 Li at 2.02–2.23 Å, 1 Co at 2.12 Å
O ×1 at 0.9073 0.4348 0.3176; neighbours 2 Mn at 1.91 Å, 4 Li at 2.08–2.13 Å
O ×1 at 0.2379 0.2718 0.0058; neighbours 2 Mn at 1.88–2.13 Å, 3 Li at 2.00–2.14 Å, 1 Co at 2.08 Å
O ×1 at 0.5588 0.0573 0.6775; neighbours 1 Mn at 1.86 Å, 4 Li at 1.99–2.24 Å, 1 Co at 1.99 Å
O ×1 at 0.9014 0.9023 0.3107; neighbours 2 Mn at 1.88–1.95 Å, 4 Li at 2.03–2.32 Å
O ×1 at 0.2287 0.7483 0.9840; neighbours 3 Mn at 1.95–1.98 Å, 3 Li at 2.14–2.24 Å
Volume 203.2 Å³ per formula unit, formation energy -50.40 eV per formula unit

---

### Li5CoMn2O8
Space group P2/m (No. 10), 16 atoms in the conventional cell
Cell: a = 4.895 Å, b = 2.840 Å, c = 9.723 Å, β = 101.29 °
Li ×2 at 0.7809 0.5000 0.2888; neighbours 6 O at 1.86–2.40 Å
Li ×2 at 0.2441 0.0000 0.2758; neighbours 6 O at 1.86–2.37 Å
Li ×1 at 0.0000 0.0000 0.5000; neighbours 6 O at 1.99–2.05 Å
Mn ×1 at 0.5000 0.0000 0.0000; neighbours 6 O at 1.90 Å
Mn ×1 at 0.5000 0.5000 0.5000; neighbours 6 O at 1.86–1.94 Å
Co ×1 at 0.0000 0.5000 0.0000; neighbours 6 O at 1.92 Å
O ×2 at 0.3766 0.5000 0.1045; neighbours 2 Mn at 1.91 Å, 1 Co at 1.92 Å, 3 Li at 2.37–2.40 Å
O ×2 at 0.8495 0.5000 0.6181; neighbours 5 Li at 1.86–2.05 Å, 1 Mn at 1.86 Å
O ×2 at 0.8718 0.0000 0.1041; neighbours 1 Mn at 1.90 Å, 2 Co at 1.92 Å, 3 Li at 2.22–2.40 Å
O ×2 at 0.3865 0.0000 0.6123; neighbours 4 Li at 1.92–1.99 Å, 2 Mn at 1.94 Å
Volume 132.5 Å³ per formula unit, formation energy -32.07 eV per formula unit

---

### Li4Co2MnO7
Space group C2/m (No. 12), 56 atoms in the conventional cell
Cell: a = 14.761 Å, b = 2.816 Å, c = 12.395 Å, β = 117.77 °
Li ×4 at 0.3786 0.0000 0.3209; neighbours 5 O at 1.87–2.30 Å
Li ×4 at 0.7015 0.5000 0.5570; neighbours 6 O at 1.88–2.25 Å
Li ×4 at 0.0765 0.0000 0.8510; neighbours 6 O at 1.91–2.21 Å
Li ×2 at 0.0000 0.5000 0.0000; neighbours 6 O at 2.02–2.10 Å
Li ×2 at 0.5000 0.5000 0.5000; neighbours 6 O at 2.04 Å
Mn ×4 at 0.1440 0.0000 0.2155; neighbours 6 O at 1.85–1.94 Å, 2 Mn at 2.82 Å
Co ×4 at 0.2159 0.5000 0.0716; neighbours 6 O at 1.89–1.94 Å
Co ×4 at 0.0691 0.5000 0.3574; neighbours 6 O at 1.84–2.05 Å
O ×4 at 0.2396 0.5000 0.2394; neighbours 2 Mn at 1.92 Å, 1 Co at 1.94 Å, 3 Li at 2.25–2.30 Å
O ×4 at 0.6075 0.0000 0.5212; neighbours 1 Co at 1.84 Å, 5 Li at 1.87–2.04 Å
O ×4 at 0.9541 0.5000 0.8189; neighbours 2 Mn at 1.92 Å, 3 Li at 2.02–2.18 Å, 1 Co at 2.05 Å
O ×4 at 0.8095 0.5000 0.0925; neighbours 3 Co at 1.89–1.90 Å, 2 Li at 2.05 Å
O ×4 at 0.1674 0.0000 0.3755; neighbours 1 Mn at 1.85 Å, 2 Co at 1.96 Å, 3 Li at 2.06–2.22 Å
O ×4 at 0.0267 0.0000 0.6782; neighbours 2 Co at 1.90 Å, 4 Li at 1.91–2.06 Å
O ×4 at 0.8816 0.0000 0.9532; neighbours 2 Co at 1.93 Å, 1 Mn at 1.94 Å, 3 Li at 2.10–2.21 Å
Volume 114.0 Å³ per formula unit, formation energy -26.13 eV per formula unit

---

### Li4Co2MnO7
Space group Cm (No. 8), 56 atoms in the conventional cell
Cell: a = 20.655 Å, b = 2.820 Å, c = 7.955 Å, β = 101.85 °
Li ×2 at 0.1517 0.0000 0.0816; neighbours 6 O at 1.97–2.25 Å
Li ×2 at 0.3481 0.5000 0.9288; neighbours 6 O at 1.93–2.29 Å
Li ×2 at 0.0772 0.5000 0.7831; neighbours 6 O at 2.02–2.18 Å
Li ×2 at 0.2221 0.5000 0.3584; neighbours 6 O at 1.89–2.27 Å
Li ×2 at 0.4157 0.0000 0.2307; neighbours 6 O at 1.96–2.33 Å
Li ×2 at 0.2828 0.0000 0.6193; neighbours 6 O at 1.91–2.21 Å
Li ×2 at 0.4989 0.5000 0.4964; neighbours 6 O at 1.96–2.14 Å
Li ×2 at 0.3493 0.5000 0.4197; neighbours 6 O at 1.93–2.20 Å
Mn ×2 at 0.0002 0.0000 0.0071; neighbours 6 O at 1.87–1.92 Å
Mn ×2 at 0.4272 0.0000 0.7028; neighbours 6 O at 1.74–2.07 Å
Co ×2 at 0.2139 0.5000 0.8549; neighbours 6 O at 1.90–1.93 Å
Co ×2 at 0.1433 0.0000 0.5700; neighbours 6 O at 1.91–1.92 Å
Co ×2 at 0.0719 0.5000 0.2883; neighbours 6 O at 1.89–1.95 Å
Co ×2 at 0.2855 0.0000 0.1462; neighbours 6 O at 1.86–1.99 Å
O ×2 at 0.0649 0.5000 0.0406; neighbours 2 Mn at 1.92 Å, 1 Co at 1.95 Å, 3 Li at 2.12–2.25 Å
O ×2 at 0.2774 0.0000 0.8931; neighbours 3 Co at 1.91–1.99 Å, 3 Li at 2.01–2.20 Å
O ×2 at 0.4954 0.5000 0.7634; neighbours 3 Mn at 1.92–1.98 Å, 3 Li at 2.14–2.18 Å
O ×2 at 0.1343 0.0000 0.3256; neighbours 3 Co at 1.89–1.91 Å, 3 Li at 2.05–2.27 Å
O ×2 at 0.3490 0.5000 0.1715; neighbours 2 Co at 1.91 Å, 4 Li at 1.93–1.97 Å
O ×2 at 0.2067 0.5000 0.6113; neighbours 3 Co at 1.91 Å, 3 Li at 2.10 Å
O ×2 at 0.4324 0.0000 0.4868; neighbours 1 Mn at 1.74 Å, 5 Li at 1.96–2.20 Å
O ×2 at 0.2195 0.5000 0.0968; neighbours 3 Co at 1.90–1.94 Å, 3 Li at 1.97–2.07 Å
O ×2 at 0.4372 0.0000 0.9676; neighbours 3 Mn at 1.90–2.07 Å, 3 Li at 2.23–2.29 Å
O ×2 at 0.1486 0.0000 0.8132; neighbours 3 Co at 1.92–1.93 Å, 3 Li at 2.02–2.12 Å
O ×2 at 0.2840 0.0000 0.3797; neighbours 1 Co at 1.86 Å, 5 Li at 1.89–1.93 Å
O ×2 at 0.0065 0.0000 0.2452; neighbours 1 Mn at 1.87 Å, 2 Co at 1.93 Å, 3 Li at 2.04–2.33 Å
O ×2 at 0.3666 0.5000 0.6894; neighbours 2 Mn at 1.87 Å, 4 Li at 2.02–2.21 Å
O ×2 at 0.0787 0.5000 0.5285; neighbours 3 Co at 1.89–1.92 Å, 3 Li at 2.03–2.14 Å
Volume 113.4 Å³ per formula unit, formation energy -26.50 eV per formula unit

---

### Li5Co2MnO8
Space group C2 (No. 5), 32 atoms in the conventional cell
Cell: a = 9.909 Å, b = 5.605 Å, c = 4.860 Å, β = 109.55 °
Li ×4 at 0.7481 0.9986 0.4942; neighbours 6 O at 2.05–2.13 Å
Li ×4 at 0.7524 0.2497 0.0041; neighbours 6 O at 1.97–2.11 Å
Li ×2 at 0.5000 0.7514 0.5000; neighbours 6 O at 1.99–2.04 Å
Mn ×2 at 0.0000 0.0083 0.0000; neighbours 6 O at 1.85–1.96 Å
Co ×2 at 0.0000 0.4989 0.0000; neighbours 6 O at 1.90–1.94 Å
Co ×2 at 0.5000 0.2457 0.5000; neighbours 6 O at 1.84–1.91 Å
O ×4 at 0.6111 0.4853 0.7506; neighbours 1 Mn at 1.89 Å, 1 Co at 1.90 Å, 4 Li at 2.01–2.12 Å
O ×4 at 0.6149 0.7470 0.2218; neighbours 1 Mn at 1.85 Å, 1 Co at 1.91 Å, 4 Li at 1.97–2.11 Å
O ×4 at 0.6098 0.0168 0.7471; neighbours 2 Co at 1.84–1.90 Å, 4 Li at 1.99–2.13 Å
O ×4 at 0.6111 0.2503 0.2461; neighbours 2 Co at 1.91–1.94 Å, 1 Mn at 1.96 Å, 3 Li at 2.05–2.11 Å
Volume 127.2 Å³ per formula unit, formation energy -30.45 eV per formula unit

---

### Li7CoMn4O12
Space group P1 (No. 1), 24 atoms in the conventional cell
Cell: a = 2.884 Å, b = 7.557 Å, c = 9.604 Å, α = 93.50 °, β = 96.55 °, γ = 98.74 °
Li ×1 at 0.7537 0.7255 0.7764; neighbours 5 O at 1.87–2.26 Å
Li ×1 at 0.8721 0.5896 0.2128; neighbours 6 O at 1.97–2.45 Å
Li ×1 at 0.1332 0.4251 0.7805; neighbours 5 O at 1.85–2.30 Å
Li ×1 at 0.2360 0.2574 0.2378; neighbours 6 O at 1.90–2.24 Å
Li ×1 at 0.4450 0.0891 0.7636; neighbours 6 O at 1.96–2.21 Å
Li ×1 at 0.5432 0.9026 0.2313; neighbours 6 O at 1.88–2.48 Å
Li ×1 at 0.3124 0.6528 0.9937; neighbours 6 O at 1.97–2.26 Å
Mn ×1 at 0.0050 0.9930 0.0031; neighbours 6 O at 1.79–1.99 Å
Mn ×1 at 0.4934 0.5044 0.4971; neighbours 6 O at 1.90–2.17 Å, 1 Mn at 2.79 Å
Mn ×1 at 0.1773 0.8349 0.5030; neighbours 6 O at 1.90–2.17 Å, 1 Mn at 2.79 Å
Mn ×1 at 0.8343 0.1692 0.4997; neighbours 6 O at 1.88–1.94 Å
Co ×1 at 0.6649 0.3365 0.9996; neighbours 6 O at 1.87–2.00 Å
O ×1 at 0.4204 0.8938 0.8896; neighbours 2 Mn at 1.91 Å, 4 Li at 1.96–2.26 Å
O ×1 at 0.5157 0.7066 0.3839; neighbours 3 Mn at 1.90–2.17 Å, 3 Li at 2.15–2.36 Å
O ×1 at 0.7095 0.5246 0.8817; neighbours 5 Li at 1.85–2.01 Å, 1 Co at 1.87 Å
O ×1 at 0.8321 0.3629 0.3848; neighbours 3 Mn at 1.89–2.17 Å, 3 Li at 2.12–2.45 Å
O ×1 at 0.0653 0.2085 0.8936; neighbours 2 Co at 1.95–1.98 Å, 1 Mn at 1.99 Å, 3 Li at 2.01–2.11 Å
O ×1 at 0.2438 0.0502 0.3944; neighbours 3 Mn at 1.93–1.98 Å, 3 Li at 2.20–2.48 Å
O ×1 at 0.1576 0.6338 0.6161; neighbours 3 Mn at 1.90–2.17 Å, 3 Li at 2.17–2.30 Å
O ×1 at 0.2533 0.4421 0.1112; neighbours 4 Li at 1.90–2.06 Å, 2 Co at 1.92–1.93 Å
O ×1 at 0.4233 0.2877 0.6042; neighbours 3 Mn at 1.92–1.98 Å, 2 Li at 2.21–2.24 Å
O ×1 at 0.6033 0.1193 0.1091; neighbours 2 Mn at 1.94–1.98 Å, 1 Co at 2.00 Å, 3 Li at 2.05–2.17 Å
O ×1 at 0.8373 0.9765 0.6150; neighbours 3 Mn at 1.88–2.17 Å, 2 Li at 2.13–2.16 Å
O ×1 at 0.9678 0.8139 0.1178; neighbours 1 Mn at 1.79 Å, 5 Li at 1.88–2.26 Å
Volume 204.9 Å³ per formula unit, formation energy -49.16 eV per formula unit